## Crystal structures (calculated, ±0.7 kcal/mol per atom)

LiVSiO5
Space group Cmme (No. 67), 32 atoms in the conventional cell
Cell: a = 8.797 Å, b = 8.831 Å, c = 4.508 Å
Li ×4 at 0.5000 0.5000 0.5000; neighbours 6 O at 2.02–2.48 Å
V ×4 at 0.5000 0.2500 0.8947; neighbours 5 O at 1.59–1.87 Å
Si ×4 at 0.2500 0.5000 0.0000; neighbours 4 O at 1.63 Å
O ×16 at 0.3576 0.6028 0.2130; neighbours 1 Si at 1.63 Å, 1 V at 1.87 Å, 1 Li at 2.02 Å
O ×4 at 0.5000 0.2500 0.2482; neighbours 1 V at 1.59 Å, 2 Li at 2.48 Å
Volume 87.6 Å³ per formula unit, formation energy -487 kcal/mol

LiVSiO4
Space group Pnma (No. 62), 28 atoms in the conventional cell
Cell: a = 9.968 Å, b = 6.097 Å, c = 4.696 Å
Li ×4 at 0.7852 0.7500 0.0228; neighbours 6 O at 1.97–2.36 Å
V ×4 at 0.0000 0.0000 0.5000; neighbours 6 O at 1.99–2.05 Å
Si ×4 at 0.9101 0.2500 0.0802; neighbours 4 O at 1.62–1.67 Å
O ×4 at 0.0602 0.2500 0.2395; neighbours 1 Si at 1.67 Å, 1 Li at 1.97 Å, 2 V at 2.04 Å
O ×4 at 0.5816 0.7500 0.2342; neighbours 1 Si at 1.63 Å, 2 V at 2.05 Å, 1 Li at 2.26 Å
O ×8 at 0.8498 0.0289 0.2245; neighbours 1 Si at 1.62 Å, 1 V at 1.99 Å, 2 Li at 2.05–2.36 Å
Volume 71.4 Å³ per formula unit, formation energy -444 kcal/mol

Li2VSiO4
Space group P1 (No. 1), 24 atoms in the conventional cell
Cell: a = 4.722 Å, b = 4.941 Å, c = 11.632 Å, α = 87.33 °, β = 88.88 °, γ = 62.70 °
Li ×1 at 0.6999 0.4103 0.5850; neighbours 4 O at 1.83–2.05 Å
Li ×1 at 0.8782 0.6775 0.9375; neighbours 4 O at 1.86–2.02 Å
Li ×1 at 0.4402 0.8793 0.2339; neighbours 4 O at 1.83–2.07 Å
Li ×1 at 0.5322 0.3572 0.0602; neighbours 4 O at 1.82–2.03 Å
Li ×1 at 0.3381 0.1249 0.7529; neighbours 4 O at 1.89–2.07 Å
Li ×1 at 0.1208 0.5442 0.4258; neighbours 4 O at 1.80–2.01 Å
V ×1 at 0.0750 0.5054 0.1987; neighbours 6 O at 2.05–2.42 Å
V ×1 at 0.4949 0.9346 0.4773; neighbours 5 O at 2.04–2.26 Å
V ×1 at 0.5950 0.5046 0.8036; neighbours 6 O at 2.07–2.40 Å
Si ×1 at 0.0064 0.7920 0.6715; neighbours 4 O at 1.62–1.65 Å
Si ×1 at 0.7736 0.2119 0.3315; neighbours 4 O at 1.63–1.64 Å
Si ×1 at 0.1760 0.0142 0.9992; neighbours 4 O at 1.62 Å
O ×1 at 0.8423 0.2925 0.9537; neighbours 1 Si at 1.62 Å, 2 Li at 1.82–1.99 Å, 1 V at 2.07 Å
O ×1 at 0.9126 0.6613 0.5601; neighbours 1 Si at 1.63 Å, 2 Li at 1.80–1.93 Å, 1 V at 2.04 Å
O ×1 at 0.6091 0.4464 0.2219; neighbours 1 Si at 1.63 Å, 2 Li at 1.92–2.03 Å, 2 V at 2.36–2.42 Å
O ×1 at 0.8042 0.8693 0.3204; neighbours 1 Si at 1.64 Å, 2 Li at 1.99 Å, 2 V at 2.22–2.26 Å
O ×1 at 0.7324 0.1294 0.6989; neighbours 1 Si at 1.62 Å, 2 Li at 1.83–1.96 Å, 1 V at 2.10 Å
O ×1 at 0.3418 0.8071 0.6426; neighbours 1 Si at 1.65 Å, 2 Li at 2.05–2.07 Å, 2 V at 2.21–2.32 Å
O ×1 at 0.4313 0.8975 0.8945; neighbours 1 Si at 1.62 Å, 2 Li at 1.89–1.94 Å, 1 V at 2.07 Å
O ×1 at 0.3165 0.1269 0.1037; neighbours 1 Si at 1.63 Å, 2 Li at 1.83–1.89 Å, 1 V at 2.05 Å
O ×1 at 0.5610 0.3407 0.4468; neighbours 1 Si at 1.63 Å, 2 Li at 1.85 Å, 1 V at 2.18 Å
O ×1 at 0.1282 0.1871 0.3474; neighbours 1 Si at 1.64 Å, 2 Li at 2.01–2.07 Å, 2 V at 2.19–2.22 Å
O ×1 at 0.1138 0.7344 0.0515; neighbours 1 Si at 1.63 Å, 2 Li at 1.86–2.00 Å, 1 V at 2.06 Å
O ×1 at 0.0766 0.5515 0.7810; neighbours 1 Si at 1.63 Å, 2 Li at 1.93–2.02 Å, 2 V at 2.37–2.40 Å
Volume 80.3 Å³ per formula unit, formation energy -475 kcal/mol